Relaxed crystal structure (calculated, from a machine-learned potential, ±0.7 kcal/mol per atom)

Na4CO4
Space group Cm (No. 8), 18 atoms in the conventional cell
Cell: a = 6.218 Å, b = 8.877 Å, c = 5.032 Å, β = 116.02 °
Na ×4 at 0.2366 0.7451 0.5447
Na ×2 at 0.6309 0.5000 0.0852
Na ×2 at 0.1201 0.5000 0.9199
C ×2 at 0.9598 0.0000 0.4721
O ×2 at 0.7135 0.5000 0.6706
O ×4 at 0.9073 0.8704 0.2931
O ×2 at 0.3259 0.5000 0.6353
Volume 124.8 Å³ per formula unit, formation energy -339 kcal/mol


Relaxed crystal structures (±1.2 kcal/mol per atom)

### Na2CO3
Space group P6_3/mmc (No. 194), 12 atoms in the conventional cell
Cell: a = 5.191 Å, c = 6.153 Å
Na ×2 at 0.3333 0.6667 0.2500; neighbours 6 O at 2.60 Å
Na ×2 at 0.0000 0.0000 0.5000; neighbours 6 O at 2.30 Å
C ×2 at 0.6667 0.3333 0.2500; neighbours 3 O at 1.28 Å
O ×6 at 0.8094 0.6187 0.2500; neighbours 1 C at 1.28 Å, 4 Na at 2.30–2.60 Å
Volume 71.8 Å³ per formula unit, formation energy -268 kcal/mol
Same arrangement of atoms: K2CO3

---

### LiGd2Ga
Space group Fm-3m (No. 225), 16 atoms in the conventional cell
Cell: a = 7.229 Å
Li ×4 at 0.5000 0.0000 0.0000; neighbours 8 Gd at 3.13 Å
Gd ×8 at 0.7500 0.7500 0.7500; neighbours 4 Li at 3.13 Å, 4 Ga at 3.13 Å, 6 Gd at 3.61 Å
Ga ×4 at 0.0000 0.5000 0.5000; neighbours 8 Gd at 3.13 Å
Volume 94.4 Å³ per formula unit, formation energy -31 kcal/mol
Same arrangement of atoms: MgCe2Al, Ac2CdHg, Ba2AgTl

---

### CsCr2S4
Space group Pnma (No. 62), 28 atoms in the conventional cell
Cell: a = 13.881 Å, b = 3.502 Å, c = 12.874 Å
Cs ×4 at 0.7491 0.7500 0.1619; neighbours 9 S at 3.34–3.88 Å
Cr ×4 at 0.9411 0.7500 0.3980; neighbours 6 S at 2.31–2.46 Å
Cr ×4 at 0.9706 0.7500 0.8967; neighbours 5 S at 2.30–2.40 Å
S ×4 at 0.9976 0.2500 0.7813; neighbours 3 Cr at 2.33–2.46 Å, 2 Cs at 3.59–3.75 Å
S ×4 at 0.9410 0.7500 0.5789; neighbours 3 Cr at 2.33–2.42 Å, 2 Cs at 3.34 Å
S ×4 at 0.8967 0.2500 0.9965; neighbours 3 Cr at 2.30–2.40 Å, 2 Cs at 3.44 Å
S ×4 at 0.8351 0.2500 0.3743; neighbours 2 Cr at 2.31 Å, 3 Cs at 3.46–3.88 Å
Volume 156.4 Å³ per formula unit, formation energy -142 kcal/mol

---

### CuYW2O8
Space group P-1 (No. 2), 12 atoms in the conventional cell
Cell: a = 4.987 Å, b = 5.971 Å, c = 6.042 Å, α = 109.94 °, β = 113.32 °, γ = 91.48 °
Y ×1 at 0.0000 0.0000 0.5000; neighbours 6 O at 2.26–2.30 Å
Cu ×1 at 0.5000 0.5000 0.5000; neighbours 2 O at 1.85 Å
W ×2 at 0.2454 0.6727 0.9827; neighbours 6 O at 1.77–2.21 Å
O ×2 at 0.5079 0.9333 0.2363; neighbours 1 W at 1.78 Å, 1 Y at 2.27 Å
O ×2 at 0.0114 0.7899 0.7581; neighbours 1 W at 1.77 Å, 1 Y at 2.30 Å
O ×2 at 0.5427 0.4782 0.2024; neighbours 1 Cu at 1.85 Å, 2 W at 1.86–2.21 Å
O ×2 at 0.9687 0.3304 0.8072; neighbours 2 W at 1.96–2.10 Å, 1 Y at 2.26 Å
Volume 152.6 Å³ per formula unit, formation energy -676 kcal/mol

---

### Li2MnSnO4
Space group Imma (No. 74), 32 atoms in the conventional cell
Cell: a = 6.117 Å, b = 6.150 Å, c = 8.737 Å
Li ×4 at 0.2500 0.2500 0.7500; neighbours 6 O at 2.18 Å
Li ×4 at 0.5000 0.0000 0.5000; neighbours 6 O at 2.23–2.34 Å
Mn ×4 at 0.7500 0.7500 0.7500; neighbours 6 O at 2.16–2.20 Å
Sn ×4 at 0.5000 0.0000 0.0000; neighbours 6 O at 2.03–2.10 Å
O ×8 at 0.0000 0.9977 0.7319; neighbours 1 Sn at 2.03 Å, 2 Mn at 2.16 Å, 3 Li at 2.18–2.34 Å
O ×8 at 0.2651 0.2500 0.9988; neighbours 2 Sn at 2.10 Å, 3 Li at 2.18–2.23 Å, 1 Mn at 2.20 Å
Volume 82.2 Å³ per formula unit, formation energy -386 kcal/mol

---

### FeRh2Sb
Space group I4/mmm (No. 139), 8 atoms in the conventional cell
Cell: a = 4.020 Å, c = 7.247 Å
Fe ×2 at 0.5000 0.5000 0.5000; neighbours 8 Rh at 2.71 Å, 4 Sb at 2.84 Å
Sb ×2 at 0.0000 0.0000 0.5000; neighbours 8 Rh at 2.71 Å, 4 Fe at 2.84 Å
Rh ×4 at 0.5000 0.0000 0.7500; neighbours 4 Fe at 2.71 Å, 4 Sb at 2.71 Å, 4 Rh at 2.84 Å
Volume 58.6 Å³ per formula unit, formation energy -27 kcal/mol
Same arrangement of atoms: Mg2CdPb, CoRh2Sb, PtCu2Au, TiAu2Ga

---

### LiFe2OF5
Space group Pc (No. 7), 18 atoms in the conventional cell
Cell: a = 4.619 Å, b = 4.618 Å, c = 10.126 Å, β = 117.10 °
Li ×2 at 0.9947 0.7571 0.0018; neighbours 5 F at 2.00–2.09 Å, 1 O at 2.03 Å
Fe ×2 at 0.3073 0.7389 0.3214; neighbours 1 O at 1.80 Å, 5 F at 1.97–2.04 Å
Fe ×2 at 0.6917 0.7237 0.6673; neighbours 1 O at 1.80 Å, 5 F at 1.97–2.05 Å
O ×2 at 0.9727 0.5533 0.1746; neighbours 2 Fe at 1.80 Å, 1 Li at 2.03 Å
F ×2 at 0.6309 0.5485 0.8314; neighbours 2 Fe at 1.97 Å, 1 Li at 2.02 Å
F ×2 at 0.3038 0.5564 0.4991; neighbours 2 Fe at 1.98 Å, 1 Li at 2.04 Å
F ×2 at 0.6822 0.0632 0.9965; neighbours 2 Fe at 1.97–2.04 Å, 1 Li at 2.00 Å
F ×2 at 0.3857 0.0354 0.6758; neighbours 2 Fe at 1.97–2.05 Å, 1 Li at 2.09 Å
F ×2 at 0.0310 0.0532 0.3321; neighbours 2 Fe at 1.97 Å, 1 Li at 2.00 Å
Volume 96.1 Å³ per formula unit, formation energy -527 kcal/mol

---

### VH8C10N3Cl4
Space group P2_1/c (No. 14), 104 atoms in the conventional cell
Cell: a = 7.875 Å, b = 15.579 Å, c = 12.438 Å, β = 121.08 °
V ×4 at 0.9953 0.3315 0.2614; neighbours 3 N at 1.66–2.19 Å, 3 Cl at 2.27–2.32 Å
H ×4 at 0.1963 0.3156 0.5584; neighbours 1 C at 1.08 Å
H ×4 at 0.5296 0.3358 0.7467; neighbours 1 C at 1.08 Å
H ×4 at 0.8049 0.3910 0.7186; neighbours 1 C at 1.08 Å
H ×4 at 0.7319 0.4236 0.5055; neighbours 1 C at 1.08 Å
H ×4 at 0.6436 0.4576 0.3246; neighbours 1 C at 1.08 Å
H ×4 at 0.5242 0.4858 0.1034; neighbours 1 C at 1.08 Å
H ×4 at 0.1749 0.4425 0.9392; neighbours 1 C at 1.08 Å
H ×4 at 0.9656 0.3750 0.0115; neighbours 1 C at 1.08 Å
C ×4 at 0.3180 0.3392 0.5502; neighbours 1 H at 1.08 Å, 1 N at 1.34 Å, 1 C at 1.39 Å
C ×4 at 0.4244 0.3863 0.4182; neighbours 1 N at 1.35 Å, 2 C at 1.39–1.47 Å
C ×4 at 0.3667 0.4035 0.2874; neighbours 1 N at 1.35 Å, 2 C at 1.39–1.47 Å
C ×4 at 0.1151 0.3953 0.0780; neighbours 1 H at 1.08 Å, 1 N at 1.34 Å, 1 C at 1.39 Å
C ×4 at 0.5048 0.3514 0.6552; neighbours 1 H at 1.08 Å, 2 C at 1.39 Å
C ×4 at 0.6562 0.3819 0.6395; neighbours 1 H at 1.08 Å, 2 C at 1.39 Å
C ×4 at 0.6153 0.4002 0.5192; neighbours 1 H at 1.08 Å, 2 C at 1.39 Å
C ×4 at 0.4934 0.4409 0.2543; neighbours 1 H at 1.08 Å, 2 C at 1.39 Å
C ×4 at 0.4253 0.4564 0.1287; neighbours 1 H at 1.08 Å, 2 C at 1.39 Å
C ×4 at 0.2332 0.4328 0.0384; neighbours 1 H at 1.08 Å, 2 C at 1.39 Å
N ×4 at 0.7904 0.3215 0.1209; neighbours 1 Cl at 1.61 Å, 1 V at 1.66 Å
N ×4 at 0.2787 0.3557 0.4340; neighbours 2 C at 1.34 Å, 1 V at 2.19 Å
N ×4 at 0.1795 0.3818 0.1994; neighbours 2 C at 1.34 Å, 1 V at 2.11 Å
Cl ×4 at 0.8635 0.2842 0.3755; neighbours 1 V at 2.27 Å
Cl ×4 at 0.1429 0.2026 0.2627; neighbours 1 V at 2.32 Å
Cl ×4 at 0.9433 0.4757 0.2817; neighbours 1 V at 2.32 Å
Cl ×4 at 0.5823 0.3195 0.9893; neighbours 1 N at 1.61 Å
Volume 326.7 Å³ per formula unit, formation energy -115 kcal/mol


Median bond lengths in relaxed crystals

bond: C–O, C–O, C–O, C–O
neighbours: 1, 2, 3, 4
average length, median (Å): 1.21, 1.16, 1.28, 1.43
average length, middle 80% (Å): 1.13–1.33, 1.16–1.35, 1.27–1.29, 1.37–1.43
crystals: 66, 164, 1548, 13
example: SnRe2C10Cl2O10, CuC4N4O8, NaLi5Fe2C2P2O14, Rb4CO4